## Relaxed crystal structures (calculated, ±1.2 kcal/mol per atom)

Ba6MgTi2S10
Space group P1 (No. 1), 19 atoms in the conventional cell
Cell: a = 8.327 Å, b = 8.710 Å, c = 9.043 Å, α = 63.26 °, β = 63.70 °, γ = 86.83 °
Ba ×1 at 0.1677 0.6569 0.0017; neighbours 8 S at 3.03–3.63 Å
Ba ×1 at 0.6679 0.8328 0.0021; neighbours 8 S at 3.07–3.44 Å
Ba ×1 at 0.3147 0.1197 0.0344; neighbours 8 S at 3.02–3.74 Å
Ba ×1 at 0.8202 0.3364 0.0091; neighbours 8 S at 3.03–3.68 Å
Ba ×1 at 0.8323 0.8518 0.4452; neighbours 8 S at 3.12–4.02 Å
Ba ×1 at 0.1995 0.1991 0.5658; neighbours 9 S at 3.20–4.06 Å
Mg ×1 at 0.5612 0.4756 0.6469; neighbours 4 S at 2.40–2.63 Å
Ti ×1 at 0.2739 0.7409 0.5020; neighbours 4 S at 2.30–2.42 Å
Ti ×1 at 0.7320 0.2327 0.5136; neighbours 4 S at 2.28–2.37 Å
S ×1 at 0.4897 0.0082 0.7023; neighbours 1 Ti at 2.28 Å, 5 Ba at 3.24–3.46 Å
S ×1 at 0.2219 0.6976 0.2930; neighbours 1 Ti at 2.30 Å, 5 Ba at 3.03–3.87 Å
S ×1 at 0.4966 0.9946 0.3084; neighbours 1 Ti at 2.34 Å, 5 Ba at 3.21–3.58 Å
S ×1 at 0.0191 0.2360 0.2867; neighbours 1 Ti at 2.35 Å, 5 Ba at 3.02–3.37 Å
S ×1 at 0.6847 0.5078 0.3264; neighbours 1 Ti at 2.37 Å, 1 Mg at 2.49 Å, 5 Ba at 3.08–4.06 Å
S ×1 at 0.0195 0.8040 0.7044; neighbours 1 Ti at 2.34 Å, 5 Ba at 3.07–3.68 Å
S ×1 at 0.2415 0.4463 0.7377; neighbours 1 Mg at 2.40 Å, 1 Ti at 2.42 Å, 4 Ba at 3.14–3.46 Å
S ×1 at 0.7713 0.2544 0.7376; neighbours 1 Ti at 2.28 Å, 1 Mg at 2.63 Å, 4 Ba at 3.03–3.41 Å
S ×1 at 0.9908 0.9918 0.0150; neighbours 6 Ba at 3.08–3.24 Å
S ×1 at 0.5581 0.5588 0.8676; neighbours 1 Mg at 2.40 Å, 5 Ba at 3.15–3.74 Å
Volume 516.5 Å³ per formula unit, formation energy -876 kcal/mol

Ba2MgV2S6
Space group Cm (No. 8), 22 atoms in the conventional cell
Cell: a = 12.381 Å, b = 6.769 Å, c = 6.339 Å, β = 110.42 °
Ba ×2 at 0.6656 0.0000 0.1967; neighbours 9 S at 3.00–3.65 Å
Ba ×2 at 0.7756 0.5000 0.8304; neighbours 10 S at 3.11–4.00 Å
Mg ×2 at 0.9286 0.5000 0.4566; neighbours 5 S at 2.44–2.63 Å
V ×2 at 0.9611 0.0000 0.5124; neighbours 5 S at 2.28–2.41 Å
V ×2 at 0.5068 0.5000 0.9924; neighbours 6 S at 2.43–2.58 Å
S ×4 at 0.9343 0.2290 0.2072; neighbours 2 V at 2.41–2.43 Å, 1 Mg at 2.44 Å, 3 Ba at 3.11–3.65 Å
S ×4 at 0.5558 0.2460 0.7634; neighbours 2 V at 2.36–2.46 Å, 1 Mg at 2.63 Å, 3 Ba at 3.09–4.00 Å
S ×2 at 0.8241 0.0000 0.6781; neighbours 2 V at 2.28–2.44 Å, 3 Ba at 3.00–3.63 Å
S ×2 at 0.7082 0.5000 0.3029; neighbours 1 Mg at 2.56 Å, 1 V at 2.58 Å, 4 Ba at 3.15–3.46 Å
Volume 249.0 Å³ per formula unit, formation energy -397 kcal/mol

BaMg14Sb
Space group P-6m2 (No. 187), 16 atoms in the conventional cell
Cell: a = 6.595 Å, c = 10.596 Å
Ba ×1 at 0.0000 0.0000 0.0000; neighbours 12 Mg at 3.30–3.43 Å
Mg ×3 at 0.0151 0.5076 0.0000; neighbours 10 Mg at 3.15–3.45 Å, 2 Ba at 3.30 Å
Mg ×3 at 0.9875 0.4937 0.5000; neighbours 10 Mg at 3.14–3.42 Å, 2 Sb at 3.30 Å
Mg ×6 at 0.1705 0.8295 0.2659; neighbours 10 Mg at 3.14–3.37 Å, 1 Sb at 3.15 Å, 1 Ba at 3.43 Å
Mg ×2 at 0.6667 0.3333 0.2400; neighbours 12 Mg at 3.23–3.31 Å
Sb ×1 at 0.0000 0.0000 0.5000; neighbours 12 Mg at 3.15–3.30 Å
Volume 399.0 Å³ per formula unit, formation energy 10 kcal/mol
Same arrangement of atoms: Mg14VSi, Mg14VCu, Mg14AlBi, KMg14Al

BaMg14Si
Space group Amm2 (No. 38), 32 atoms in the conventional cell
Cell: a = 10.329 Å, b = 6.297 Å, c = 11.916 Å
Ba ×2 at 0.5000 0.0000 0.6902; neighbours 2 Si at 3.22 Å, 14 Mg at 3.29–4.13 Å
Mg ×2 at 0.0000 0.5000 0.6737; neighbours 12 Mg at 3.15–3.45 Å
Mg ×2 at 0.0000 0.0000 0.6675; neighbours 12 Mg at 3.15–3.40 Å
Mg ×4 at 0.5000 0.7439 0.4423; neighbours 1 Si at 2.76 Å, 8 Mg at 3.07–3.40 Å, 2 Ba at 3.37 Å
Mg ×4 at 0.0000 0.7581 0.4182; neighbours 10 Mg at 3.04–3.45 Å
Mg ×8 at 0.2407 0.7472 0.5758; neighbours 10 Mg at 3.11–3.52 Å, 1 Ba at 3.40 Å
Mg ×4 at 0.2845 0.0000 0.3146; neighbours 1 Si at 3.09 Å, 9 Mg at 3.14–3.52 Å, 2 Ba at 4.13 Å
Mg ×4 at 0.2320 0.5000 0.3393; neighbours 11 Mg at 3.04–3.52 Å, 1 Ba at 3.29 Å
Si ×2 at 0.5000 0.5000 0.6351; neighbours 4 Mg at 2.76–3.09 Å, 2 Ba at 3.22 Å
Volume 387.5 Å³ per formula unit, formation energy 20 kcal/mol

Ba2Mg3Si4
Space group C2/m (No. 12), 36 atoms in the conventional cell
Cell: a = 12.028 Å, b = 4.593 Å, c = 15.552 Å, β = 94.87 °
Ba ×4 at 0.1566 0.0000 0.5903; neighbours 9 Si at 3.37–3.50 Å, 5 Mg at 3.40–3.79 Å, 6 Ba at 4.39–4.59 Å
Ba ×4 at 0.0586 0.0000 0.8651; neighbours 8 Si at 3.39–3.55 Å, 8 Mg at 3.57–3.70 Å, 4 Ba at 4.53–4.59 Å
Mg ×4 at 0.3372 0.0000 0.7948; neighbours 4 Si at 2.73–2.77 Å, 4 Mg at 3.24–3.28 Å, 4 Ba at 3.61–3.70 Å
Mg ×4 at 0.3926 0.5000 0.6537; neighbours 5 Si at 2.70–2.85 Å, 2 Mg at 3.28 Å, 5 Ba at 3.40–3.79 Å
Mg ×4 at 0.2801 0.5000 0.9311; neighbours 4 Si at 2.75–2.79 Å, 4 Mg at 3.24–3.26 Å, 4 Ba at 3.57–3.60 Å
Si ×4 at 0.2196 0.5000 0.7540; neighbours 1 Si at 2.43 Å, 4 Mg at 2.70–2.79 Å, 4 Ba at 3.46–3.55 Å
Si ×4 at 0.4382 0.0000 0.5566; neighbours 2 Si at 2.40–2.43 Å, 2 Mg at 2.83 Å, 5 Ba at 3.37–3.50 Å
Si ×4 at 0.4005 0.0000 0.9700; neighbours 1 Si at 2.50 Å, 4 Mg at 2.75 Å, 4 Ba at 3.45–3.48 Å
Si ×4 at 0.4780 0.0000 0.2954; neighbours 2 Si at 2.43 Å, 3 Mg at 2.73–2.85 Å, 4 Ba at 3.39 Å
Volume 214.0 Å³ per formula unit, formation energy -86 kcal/mol

BaMgSi
Space group P4/nmm (No. 129), 6 atoms in the conventional cell, origin choice 2
Cell: a = 4.622 Å, c = 7.778 Å
Ba ×2 at 0.2500 0.2500 0.1609; neighbours 5 Si at 3.43–3.55 Å, 4 Mg at 3.51 Å, 8 Ba at 4.12–4.62 Å
Mg ×2 at 0.2500 0.7500 0.5000; neighbours 4 Si at 2.81 Å, 4 Mg at 3.27 Å, 4 Ba at 3.51 Å
Si ×2 at 0.2500 0.2500 0.7049; neighbours 4 Mg at 2.81 Å, 5 Ba at 3.43–3.55 Å
Volume 83.1 Å³ per formula unit, formation energy -33 kcal/mol

BaMg14Si
Space group P-6m2 (No. 187), 16 atoms in the conventional cell
Cell: a = 6.516 Å, c = 10.485 Å
Ba ×1 at 0.0000 0.0000 0.5000; neighbours 12 Mg at 3.26–3.43 Å
Mg ×3 at 0.9859 0.4930 0.0000; neighbours 10 Mg at 3.05–3.40 Å
Mg ×3 at 0.0154 0.5077 0.5000; neighbours 10 Mg at 3.11–3.42 Å, 2 Ba at 3.26 Å
Mg ×6 at 0.1654 0.8346 0.2254; neighbours 1 Si at 3.01 Å, 10 Mg at 3.05–3.42 Å, 1 Ba at 3.43 Å
Mg ×2 at 0.6667 0.3333 0.2610; neighbours 12 Mg at 3.19–3.28 Å
Si ×1 at 0.0000 0.0000 0.0000; neighbours 6 Mg at 3.01 Å
Volume 385.5 Å³ per formula unit, formation energy 37 kcal/mol
Same arrangement of atoms: SrMg14Si, NaMg14Si

BaMg6Si
Space group Amm2 (No. 38), 16 atoms in the conventional cell
Cell: a = 4.891 Å, b = 6.034 Å, c = 14.269 Å
Ba ×2 at 0.5000 0.5000 0.2033; neighbours 2 Si at 3.35 Å, 14 Mg at 3.43–4.12 Å, 2 Ba at 4.89 Å
Mg ×4 at 0.5000 0.2424 0.4384; neighbours 1 Si at 2.79 Å, 8 Mg at 2.93–3.46 Å, 2 Ba at 3.70–4.05 Å
Mg ×4 at 0.0000 0.7534 0.0733; neighbours 2 Si at 2.89 Å, 5 Mg at 2.98–3.23 Å, 2 Ba at 3.43 Å
Mg ×2 at 0.0000 0.0000 0.3004; neighbours 6 Mg at 3.19–3.46 Å, 4 Ba at 4.12 Å
Mg ×2 at 0.0000 0.5000 0.3722; neighbours 8 Mg at 3.05–3.23 Å, 2 Ba at 3.43 Å
Si ×2 at 0.5000 0.0000 0.1012; neighbours 6 Mg at 2.79–2.89 Å, 2 Ba at 3.35 Å
Volume 210.6 Å³ per formula unit, formation energy 5 kcal/mol

## Relaxed crystal structures (±0.05 eV/atom)

### BaMg14Sn
Space group P-6m2 (No. 187), 16 atoms in the conventional cell
Cell: a = 6.603 Å, c = 10.538 Å
Ba ×1 at 0.6667 0.3333 0.5000; neighbours 12 Mg at 3.30–3.42 Å
Mg ×3 at 0.6547 0.8273 0.0000; neighbours 10 Mg at 3.12–3.42 Å, 2 Sn at 3.30 Å
Mg ×3 at 0.6830 0.8415 0.5000; neighbours 10 Mg at 3.14–3.46 Å, 2 Ba at 3.30 Å
Mg ×6 at 0.8377 0.1623 0.2338; neighbours 10 Mg at 3.12–3.39 Å, 1 Sn at 3.15 Å, 1 Ba at 3.42 Å
Mg ×2 at 0.3333 0.6667 0.2607; neighbours 12 Mg at 3.22–3.31 Å
Sn ×1 at 0.6667 0.3333 0.0000; neighbours 12 Mg at 3.15–3.30 Å
Volume 398.0 Å³ per formula unit, formation energy 0.041 eV/atom
Same arrangement of atoms: Mg14AlGa, Mg14VMn, SrMg14Ni, Mg14MnCo

### BaMg6Sn
Space group Amm2 (No. 38), 16 atoms in the conventional cell
Cell: a = 4.962 Å, b = 6.264 Å, c = 14.283 Å
Ba ×2 at 0.5000 0.0000 0.7049; neighbours 2 Sn at 3.39 Å, 14 Mg at 3.48–4.22 Å, 2 Ba at 4.96 Å
Mg ×4 at 0.5000 0.2618 0.9335; neighbours 8 Mg at 2.98–3.46 Å, 1 Sn at 3.06 Å, 2 Ba at 3.65–4.15 Å
Mg ×4 at 0.0000 0.7570 0.5683; neighbours 2 Sn at 3.03 Å, 5 Mg at 3.04–3.22 Å, 2 Ba at 3.50 Å
Mg ×2 at 0.0000 0.5000 0.8005; neighbours 6 Mg at 3.31–3.46 Å, 4 Ba at 4.22 Å
Mg ×2 at 0.0000 0.0000 0.8753; neighbours 8 Mg at 3.09–3.31 Å, 2 Ba at 3.48 Å
Sn ×2 at 0.5000 0.5000 0.6143; neighbours 6 Mg at 3.03–3.06 Å, 2 Ba at 3.39 Å
Volume 222.0 Å³ per formula unit, formation energy -0.055 eV/atom

### BaSrMg2
Space group P4/mmm (No. 123), 4 atoms in the conventional cell
Cell: a = 6.035 Å, c = 4.190 Å
Ba ×1 at 0.0000 0.0000 0.5000; neighbours 8 Mg at 3.67 Å, 2 Ba at 4.19 Å, 4 Sr at 4.27 Å
Sr ×1 at 0.5000 0.5000 0.5000; neighbours 8 Mg at 3.67 Å, 2 Sr at 4.19 Å, 4 Ba at 4.27 Å
Mg ×2 at 0.5000 0.0000 0.0000; neighbours 4 Sr at 3.67 Å, 4 Ba at 3.67 Å
Volume 152.6 Å³ per formula unit, formation energy -0.064 eV/atom
Same arrangement of atoms: CaScTl2

### BaMg14Ti
Space group P-6m2 (No. 187), 16 atoms in the conventional cell
Cell: a = 6.587 Å, c = 10.376 Å
Ba ×1 at 0.0000 0.0000 0.5000; neighbours 12 Mg at 3.30–3.39 Å
Mg ×3 at 0.9933 0.4966 0.0000; neighbours 10 Mg at 3.06–3.36 Å, 2 Ti at 3.29 Å
Mg ×3 at 0.0181 0.5091 0.5000; neighbours 10 Mg at 3.11–3.47 Å, 2 Ba at 3.30 Å
Mg ×6 at 0.1675 0.8325 0.2303; neighbours 1 Ti at 3.06 Å, 10 Mg at 3.06–3.35 Å, 1 Ba at 3.39 Å
Mg ×2 at 0.6667 0.3333 0.2607; neighbours 12 Mg at 3.19–3.31 Å
Ti ×1 at 0.0000 0.0000 0.0000; neighbours 12 Mg at 3.06–3.29 Å
Volume 389.9 Å³ per formula unit, formation energy 0.119 eV/atom
Same arrangement of atoms: Mg14LaY, Mg14VW, NaMg14Zn, Mg14CoZn

### BaMg6Ti
Space group P-6m2 (No. 187), 8 atoms in the conventional cell
Cell: a = 6.686 Å, c = 5.201 Å
Ba ×1 at 0.3333 0.6667 0.5000; neighbours 12 Mg at 3.32–3.34 Å, 6 Ti at 4.65 Å, 2 Ba at 5.20 Å
Mg ×3 at 0.5110 0.0221 0.0000; neighbours 6 Mg at 3.12–3.24 Å, 2 Ba at 3.32 Å, 2 Ti at 3.35 Å
Mg ×3 at 0.8431 0.6862 0.5000; neighbours 6 Mg at 3.15–3.24 Å, 2 Ti at 3.17 Å, 2 Ba at 3.34 Å
Ti ×1 at 0.0000 0.0000 0.0000; neighbours 12 Mg at 3.17–3.35 Å, 6 Ba at 4.65 Å
Volume 201.3 Å³ per formula unit, formation energy 0.180 eV/atom

### BaMg14Ti
Space group Amm2 (No. 38), 32 atoms in the conventional cell
Cell: a = 10.517 Å, b = 6.391 Å, c = 11.557 Å
Ba ×2 at 0.5000 0.0000 0.6937; neighbours 14 Mg at 3.22–4.29 Å, 2 Ti at 3.23 Å
Mg ×2 at 0.0000 0.5000 0.6650; neighbours 12 Mg at 3.17–3.31 Å
Mg ×2 at 0.0000 0.0000 0.6646; neighbours 12 Mg at 3.12–3.35 Å
Mg ×4 at 0.5000 0.7581 0.4334; neighbours 2 Ti at 3.00–3.62 Å, 8 Mg at 3.09–3.49 Å, 2 Ba at 3.22–3.38 Å
Mg ×4 at 0.0000 0.7583 0.4165; neighbours 12 Mg at 3.04–3.38 Å
Mg ×8 at 0.2439 0.7450 0.5775; neighbours 10 Mg at 3.13–3.43 Å, 1 Ti at 3.23 Å, 1 Ba at 3.42 Å
Mg ×4 at 0.2654 0.0000 0.3195; neighbours 1 Ti at 3.15 Å, 11 Mg at 3.19–3.41 Å, 2 Ba at 4.29 Å
Mg ×4 at 0.2270 0.5000 0.3386; neighbours 11 Mg at 3.04–3.49 Å, 1 Ba at 3.32 Å
Ti ×2 at 0.5000 0.5000 0.6504; neighbours 10 Mg at 3.00–3.62 Å, 2 Ba at 3.23 Å
Volume 388.4 Å³ per formula unit, formation energy 0.126 eV/atom